Polymorphs of Bi3O4F (calculated, machine-learned potential, ±5 kJ/mol)

A) P-1, 137.8 Å³ per formula unit, relative energy 13.1 kJ/mol
   Bi: 5 O at 2.11–2.80 Å, 0 to 1 F at 2.37 Å
   O: 3 to 4 Bi at 2.11–2.80 Å
   F: 2 Bi at 2.37 Å
B) P2/c, 139.0 Å³ per formula unit, relative energy 0.0 kJ/mol
   Bi: 3 to 6 O at 2.07–2.68 Å, 0 to 2 F at 2.63 Å
   O: 3 Bi at 2.07–2.68 Å
   F: 4 Bi at 2.63 Å
C) C2/c, 136.3 Å³ per formula unit, relative energy 11.2 kJ/mol
   Bi: 3 to 8 O at 2.08–2.88 Å, 0 to 1 F at 2.52 Å
   O: 3 to 4 Bi at 2.08–2.88 Å
   F: 2 Bi at 2.52 Å
D) C2/m, 130.0 Å³ per formula unit, relative energy 64.5 kJ/mol
   Bi: 3 to 6 O at 2.10–2.62 Å, 0 to 2 F at 2.49 Å
   O: 3 to 5 Bi at 2.10–2.62 Å
   F: 2 Bi at 2.49 Å

---

Polymorphs of Bi3Te2Cl10 (±2 kcal/mol)

a) P-1, 432.9 Å³ per formula unit, energy above the lowest 0.0 kcal/mol; a = 7.290 Å, b = 8.702 Å, c = 13.766 Å, α = 87.9 °, β = 83.0 °, γ = 88.2 °
   Bi: 7 Cl at 2.46–3.36 Å
   Te: 2 Te at 2.67–2.69 Å
   Cl: 1 to 4 Bi at 2.46–3.36 Å
b) P-1, 467.0 Å³ per formula unit, energy above the lowest 14.9 kcal/mol; a = 6.312 Å, b = 10.597 Å, c = 14.885 Å, α = 102.7 °, β = 94.9 °, γ = 103.6 °
   Bi: 6 Cl at 2.47–3.34 Å
   Te: 2 Te at 2.68 Å
   Cl: 1 to 3 Bi at 2.47–3.34 Å
c) P-1, 430.2 Å³ per formula unit, energy above the lowest 1.7 kcal/mol; a = 6.890 Å, b = 8.532 Å, c = 14.708 Å, α = 88.9 °, β = 84.5 °, γ = 89.0 °
   Bi: 6 to 8 Cl at 2.46–3.36 Å
   Te: 2 Te at 2.69 Å
   Cl: 1 to 4 Bi at 2.46–3.36 Å